# Relaxed crystal structures (calculated, machine-learned potential, ±0.07 eV/atom)

PaMn2Ga
Space group Fm-3m (No. 225), 16 atoms in the conventional cell
Cell: a = 6.305 Å
Pa ×4 at 0.5000 0.0000 0.0000
Mn ×8 at 0.2500 0.7500 0.7500
Ga ×4 at 0.0000 0.0000 0.0000
Volume 62.7 Å³ per formula unit, formation energy -0.142 eV/atom
Same arrangement of atoms: TmScPd2, ErPaRu2, EuRh2Sn

---

GaH8N2OF5
Space group Pbca (No. 61), 136 atoms in the conventional cell
Cell: a = 9.126 Å, b = 10.836 Å, c = 11.052 Å
Ga ×8 at 0.2216 0.6138 0.9381
H ×8 at 0.9903 0.7367 0.8059
H ×8 at 0.0466 0.8098 0.6788
H ×8 at 0.8631 0.7950 0.7097
H ×8 at 0.8835 0.9781 0.7808
H ×8 at 0.0692 0.9674 0.7976
H ×8 at 0.9550 0.9060 0.9048
H ×8 at 0.2533 0.3805 0.9679
H ×8 at 0.1335 0.4297 0.0590
N ×8 at 0.9665 0.8084 0.7472
N ×8 at 0.9693 0.9236 0.8119
O ×8 at 0.2252 0.4515 0.0176
F ×8 at 0.2177 0.7738 0.8685
F ×8 at 0.0230 0.6036 0.8890
F ×8 at 0.2666 0.5358 0.7894
F ×8 at 0.4238 0.6300 0.9617
F ×8 at 0.1810 0.6767 0.0909
Volume 136.6 Å³ per formula unit, formation energy -1.404 eV/atom

---

Mg2La3MoS8
Space group R-3m (No. 166), 42 atoms in the conventional cell
Cell: a = 8.054 Å, c = 19.057 Å
La ×9 at 0.1667 0.8333 0.3333
Mg ×6 at 0.3333 0.6667 0.5409
Mo ×3 at 0.0000 0.0000 0.5000
S ×18 at 0.1563 0.8437 0.5739
S ×6 at 0.0000 0.0000 0.2512
Volume 356.8 Å³ per formula unit, formation energy -1.720 eV/atom
Same arrangement of atoms: Mg2Ni3MnS8, Mg2GaV3S8, Li2Co3CrO8, Mg2In3TiS8